# Crystal structures of MgCu2Se2O8 (computed, from a machine-learned potential, ±8 kJ/mol)

A) Amm2, 169.6 Å³ per formula unit, energy above the lowest 136.7 kJ/mol
   Mg: 4 O at 1.97–2.07 Å
   Cu: 4 O at 1.95–2.35 Å
   Se: 4 O at 1.61–1.68 Å
   O: 1 Se at 1.61–1.68 Å, 0 to 1 Mg at 1.97–2.07 Å, 0 to 2 Cu at 1.95–2.35 Å

B) P1, 169.6 Å³ per formula unit, energy above the lowest 0.0 kJ/mol
   Mg: 5 O at 1.99–2.16 Å
   Cu: 3 to 5 O at 1.93–2.31 Å
   Se: 4 O at 1.62–1.68 Å
   O: 1 Se at 1.62–1.68 Å, 0 to 2 Cu at 1.93–2.31 Å, 0 to 1 Mg at 1.99–2.16 Å